## Crystal structures (computed, ±5 kJ/mol per atom)

Ba7B3GeBrO13
Space group Pbam (No. 55), 100 atoms in the conventional cell
Cell: a = 7.451 Å, b = 20.268 Å, c = 11.090 Å
Ba ×4; neighbours 9 O at 2.60–2.97 Å
Ba ×4; neighbours 7 O at 2.58–3.02 Å, 2 Br at 3.14–3.30 Å
Ba ×4; neighbours 10 O at 2.56–3.11 Å, 1 Ge at 3.16 Å
Ba ×4; neighbours 8 O at 2.66–2.99 Å
Ba ×4; neighbours 8 O at 2.73–3.03 Å
Ba ×8; neighbours 7 O at 2.66–3.19 Å, 2 Br at 3.30–3.75 Å
Ge ×4; neighbours 4 O at 1.74–1.76 Å, 1 Ba at 3.16 Å
B ×8; neighbours 3 O at 1.37–1.40 Å
B ×4; neighbours 3 O at 1.38 Å
Br ×4; neighbours 6 Ba at 3.14–3.75 Å
O ×4; neighbours 1 B at 1.38 Å, 3 Ba at 2.58–2.68 Å
O ×8; neighbours 1 B at 1.40 Å, 5 Ba at 2.70–3.08 Å
O ×8; neighbours 1 B at 1.38 Å, 4 Ba at 2.67–2.97 Å
O ×8; neighbours 1 B at 1.38 Å, 4 Ba at 2.66–2.99 Å
O ×8; neighbours 1 B at 1.37 Å, 4 Ba at 2.66–3.02 Å
O ×8; neighbours 1 Ge at 1.75 Å, 5 Ba at 2.68–3.19 Å
O ×4; neighbours 1 Ge at 1.76 Å, 5 Ba at 2.60–3.11 Å
O ×4; neighbours 1 Ge at 1.74 Å, 4 Ba at 2.56–3.03 Å
Volume 418.7 Å³ per formula unit, formation energy -7342 kJ/mol

---

Li2CoSi3O8
Space group P2_1 (No. 4), 28 atoms in the conventional cell
Cell: a = 6.417 Å, b = 8.428 Å, c = 6.571 Å, β = 106.28 °
Li ×2; neighbours 3 O at 2.03–2.13 Å
Li ×2; neighbours 3 O at 1.89–2.04 Å
Co ×2; neighbours 4 O at 1.95–1.99 Å
Si ×2; neighbours 4 O at 1.58–1.65 Å
Si ×2; neighbours 4 O at 1.59–1.63 Å
Si ×2; neighbours 4 O at 1.59–1.66 Å
O ×2; neighbours 2 Si at 1.62–1.64 Å
O ×2; neighbours 2 Si at 1.62 Å
O ×2; neighbours 2 Si at 1.63 Å
O ×2; neighbours 1 Si at 1.58 Å, 1 Co at 1.95 Å, 1 Li at 2.13 Å
O ×2; neighbours 2 Si at 1.65–1.66 Å, 1 Li at 2.04 Å
O ×2; neighbours 1 Si at 1.59 Å, 1 Li at 1.89 Å, 1 Co at 1.97 Å
O ×2; neighbours 1 Si at 1.59 Å, 1 Co at 1.96 Å, 1 Li at 2.03 Å
O ×2; neighbours 1 Si at 1.61 Å, 1 Co at 1.99 Å, 2 Li at 2.04 Å
Volume 170.6 Å³ per formula unit, formation energy -3657 kJ/mol

---

Ho2RhSi3
Space group P6_3/mmc (No. 194), 24 atoms in the conventional cell
Cell: a = 8.106 Å, c = 7.769 Å
Ho ×2; neighbours 12 Si at 3.03–3.05 Å, 8 Ho at 3.88–4.05 Å
Ho ×6; neighbours 4 Rh at 2.99–3.11 Å, 8 Si at 3.00–3.08 Å, 8 Ho at 3.84–4.27 Å
Si ×12; neighbours 2 Si at 2.34 Å, 1 Rh at 2.35 Å, 6 Ho at 3.00–3.08 Å
Rh ×4; neighbours 3 Si at 2.35 Å, 6 Ho at 2.99–3.11 Å, 1 Rh at 3.40 Å
Volume 110.5 Å³ per formula unit, formation energy -558 kJ/mol

---

Ho3Cu4Sn4
Space group C2/m (No. 12), 22 atoms in the conventional cell
Cell: a = 16.026 Å, b = 4.398 Å, c = 6.884 Å, β = 115.21 °
Ho ×2; neighbours 6 Sn at 3.01–3.13 Å, 8 Cu at 3.51–3.61 Å, 6 Ho at 3.90–4.40 Å
Ho ×4; neighbours 6 Cu at 3.10–3.19 Å, 8 Sn at 3.12–3.72 Å, 5 Ho at 3.81–4.40 Å
Cu ×4; neighbours 4 Sn at 2.59–2.71 Å, 1 Cu at 2.60 Å, 5 Ho at 3.10–3.51 Å
Cu ×4; neighbours 4 Sn at 2.59–2.69 Å, 3 Cu at 2.60–3.20 Å, 5 Ho at 3.11–3.61 Å
Sn ×4; neighbours 6 Cu at 2.63–2.71 Å, 5 Ho at 3.12–3.72 Å
Sn ×4; neighbours 2 Cu at 2.59 Å, 1 Sn at 2.78 Å, 6 Ho at 3.01–3.24 Å
Volume 219.5 Å³ per formula unit, formation energy -675 kJ/mol

---

NaNb3Te4O16
Space group P1 (No. 1), 48 atoms in the conventional cell
Cell: a = 6.588 Å, b = 7.479 Å, c = 13.965 Å, α = 89.81 °, β = 76.58 °, γ = 89.95 °
Na ×1; neighbours 8 O at 2.47–2.79 Å
Na ×1; neighbours 8 O at 2.47–2.78 Å
Nb ×1; neighbours 6 O at 1.83–2.14 Å
Nb ×1; neighbours 6 O at 1.84–2.11 Å
Nb ×1; neighbours 6 O at 1.83–2.14 Å
Nb ×1; neighbours 6 O at 1.80–2.12 Å
Nb ×1; neighbours 6 O at 1.84–2.12 Å
Nb ×1; neighbours 6 O at 1.80–2.12 Å
Te ×1; neighbours 3 O at 1.82–1.90 Å
Te ×1; neighbours 4 O at 1.89–2.18 Å
Te ×1; neighbours 4 O at 1.87–2.39 Å
Te ×1; neighbours 3 O at 1.83–1.91 Å
Te ×1; neighbours 3 O at 1.82–1.90 Å
Te ×1; neighbours 4 O at 1.87–2.39 Å
Te ×1; neighbours 3 O at 1.83–1.91 Å
Te ×1; neighbours 4 O at 1.89–2.18 Å
O ×1; neighbours 2 Nb at 1.83–2.09 Å
O ×1; neighbours 1 Te at 1.91 Å, 1 Nb at 2.01 Å, 1 Na at 2.79 Å
O ×1; neighbours 1 Te at 1.89 Å, 1 Nb at 2.02 Å
O ×1; neighbours 2 Te at 1.83–2.39 Å, 2 Na at 2.67–2.68 Å
O ×1; neighbours 2 Nb at 1.84–2.11 Å
O ×1; neighbours 2 Te at 1.82–2.18 Å
O ×1; neighbours 2 Te at 1.83–2.39 Å, 2 Na at 2.68 Å
O ×1; neighbours 1 Te at 1.89 Å, 1 Nb at 2.02 Å
O ×1; neighbours 2 Te at 2.00 Å, 2 Na at 2.47 Å
O ×1; neighbours 2 Nb at 1.85–1.98 Å
O ×1; neighbours 1 Te at 1.89 Å, 1 Nb at 2.02 Å
O ×1; neighbours 1 Te at 1.87 Å, 1 Nb at 2.12 Å, 1 Na at 2.51 Å
O ×1; neighbours 2 Nb at 1.85–1.98 Å
O ×1; neighbours 1 Te at 1.91 Å, 1 Nb at 2.01 Å, 1 Na at 2.78 Å
O ×1; neighbours 2 Nb at 1.84–2.10 Å
O ×1; neighbours 2 Nb at 1.83–2.10 Å
O ×1; neighbours 1 Te at 1.90 Å, 1 Nb at 2.02 Å, 1 Na at 2.78 Å
O ×1; neighbours 2 Nb at 1.85–1.97 Å
O ×1; neighbours 1 Te at 1.90 Å, 1 Nb at 2.00 Å
O ×1; neighbours 1 Te at 1.87 Å, 1 Nb at 2.11 Å, 1 Na at 2.51 Å
O ×1; neighbours 1 Te at 1.90 Å, 1 Nb at 1.99 Å
O ×1; neighbours 2 Te at 1.82–2.18 Å
O ×1; neighbours 2 Nb at 1.80–2.12 Å
O ×1; neighbours 1 Te at 1.87 Å, 1 Nb at 2.14 Å, 1 Na at 2.50 Å
O ×1; neighbours 2 Te at 2.00 Å, 2 Na at 2.47 Å
O ×1; neighbours 1 Te at 1.90 Å, 1 Nb at 2.00 Å
O ×1; neighbours 1 Te at 1.87 Å, 1 Nb at 2.14 Å, 1 Na at 2.50 Å
O ×1; neighbours 1 Te at 1.90 Å, 1 Nb at 2.00 Å
O ×1; neighbours 2 Nb at 1.80–2.12 Å
O ×1; neighbours 1 Te at 1.90 Å, 1 Nb at 2.01 Å, 1 Na at 2.78 Å
O ×1; neighbours 2 Nb at 1.84–1.99 Å
O ×1; neighbours 1 Te at 1.89 Å, 1 Nb at 2.01 Å
Volume 334.6 Å³ per formula unit, formation energy -4577 kJ/mol

---

MnFeP2O8
Space group Pmn2_1 (No. 31), 24 atoms in the conventional cell
Cell: a = 5.828 Å, b = 9.692 Å, c = 4.759 Å
Mn ×2; neighbours 6 O at 1.85–2.25 Å
Fe ×2; neighbours 6 O at 1.90–2.13 Å
P ×2; neighbours 4 O at 1.51–1.55 Å
P ×2; neighbours 4 O at 1.51–1.56 Å
O ×2; neighbours 1 P at 1.52 Å, 1 Mn at 1.88 Å
O ×2; neighbours 1 P at 1.52 Å, 1 Mn at 1.85 Å
O ×4; neighbours 1 P at 1.55 Å, 2 Mn at 1.97–2.25 Å
O ×2; neighbours 1 P at 1.51 Å, 1 Fe at 1.90 Å
O ×2; neighbours 1 P at 1.51 Å, 1 Fe at 1.90 Å
O ×4; neighbours 1 P at 1.56 Å, 2 Fe at 2.05–2.13 Å
Volume 134.4 Å³ per formula unit, formation energy -2636 kJ/mol